Crystal structures (calculated, ±5 kJ/mol per atom)

Y2CuAu
Space group Imm2 (No. 44), 8 atoms in the conventional cell
Cell: a = 3.711 Å, b = 8.026 Å, c = 6.152 Å
Y ×4 at 0.0000 0.7881 0.1701
Cu ×2 at 0.5000 0.0000 0.4077
Au ×2 at 0.0000 0.0000 0.7528
Volume 91.6 Å³ per formula unit, formation energy -131 kJ/mol

CuAuZn2
Space group Fm-3m (No. 225), 16 atoms in the conventional cell
Cell: a = 6.090 Å
Zn ×8 at 0.2500 0.2500 0.7500
Cu ×4 at 0.0000 0.0000 0.0000
Au ×4 at 0.5000 0.0000 0.0000
Volume 56.5 Å³ per formula unit, formation energy -81 kJ/mol